Crystal structure (computed, ±0.03 eV/atom)

### Na10Ca4Zn4SiS11O48
Space group P1 (No. 1), 234 atoms in the conventional cell
Cell: a = 8.816 Å, b = 15.528 Å, c = 21.631 Å, α = 90.15 °, β = 90.17 °, γ = 90.44 °
Na: neighbours 6 to 9 O at 2.22–3.04 Å
Ca: neighbours 6 to 8 O at 2.16–3.04 Å
Zn: neighbours 5 to 6 O at 1.98–2.27 Å
Si: neighbours 4 O at 1.62 Å
S: neighbours 4 O at 1.44–1.52 Å
O: neighbours 0 to 1 S at 1.44–1.52 Å, 0 to 2 Ca at 2.16–3.04 Å, 0 to 3 Na at 2.22–3.04 Å, 0 to 1 Zn at 1.98–2.27 Å, 0 to 1 Si at 1.62 Å
Volume 987.1 Å³ per formula unit, formation energy -2.123 eV/atom


Na6Ca2Zr6Si5S7O48
Space group P1 (No. 1), 222 atoms in the conventional cell
Cell: a = 8.943 Å, b = 15.443 Å, c = 23.121 Å, α = 89.82 °, β = 89.75 °, γ = 89.77 °
Na: neighbours 4 to 7 O at 2.19–3.03 Å
Ca: neighbours 6 O at 2.13–2.45 Å
Zr: neighbours 6 O at 1.90–2.36 Å
Si: neighbours 4 O at 1.56–1.70 Å
S: neighbours 4 O at 1.43–1.51 Å
O: neighbours 0 to 1 S at 1.43–1.51 Å, 0 to 1 Zr at 1.90–2.36 Å, 0 to 1 Si at 1.56–1.70 Å, 0 to 3 Na at 2.19–3.03 Å, 0 to 1 Ca at 2.13–2.45 Å
Volume 1064.3 Å³ per formula unit, formation energy -2.616 eV/atom